## Relaxed crystal structures (calculated, from a machine-learned potential, ±0.05 eV per atom)

### BeB12C2
Space group R-3m (No. 166), 45 atoms in the conventional cell
Cell: a = 5.584 Å, c = 12.302 Å
Be ×3 at 0.6667 0.3333 0.8333; neighbours 2 C at 1.67 Å
B ×18 at 0.9887 0.4944 0.6908; neighbours 1 C at 1.56 Å, 5 B at 1.77–1.83 Å
B ×18 at 0.8862 0.4431 0.4465; neighbours 6 B at 1.72–1.84 Å
C ×6 at 0.6667 0.3333 0.9692; neighbours 3 B at 1.56 Å, 1 Be at 1.67 Å
Volume 110.7 Å³ per formula unit, formation energy -0.57 eV per formula unit

---

### Nd6Fe11Ga3
Space group I4cm (No. 108), 80 atoms in the conventional cell
Cell: a = 8.066 Å, c = 22.778 Å
Nd ×8 at 0.1632 0.6632 0.6889; neighbours 4 Fe at 2.90–3.28 Å, 10 Nd at 3.28–4.27 Å, 2 Ga at 3.33 Å
Nd ×8 at 0.3307 0.8307 0.8060; neighbours 1 Fe at 3.11 Å, 5 Ga at 3.20–3.25 Å, 10 Nd at 3.28–4.24 Å
Nd ×4 at 0.5000 0.5000 0.8919; neighbours 8 Fe at 3.05–3.19 Å, 5 Ga at 3.21 Å, 5 Nd at 3.58–4.98 Å
Nd ×4 at 0.0000 0.0000 0.6106; neighbours 12 Fe at 3.06–3.25 Å, 1 Ga at 3.20 Å, 5 Nd at 3.51–4.98 Å
Ga ×4 at 0.0000 0.0000 0.7511; neighbours 10 Nd at 3.20–3.33 Å
Ga ×8 at 0.1222 0.6222 0.9002; neighbours 6 Fe at 2.51–2.71 Å, 1 Ga at 2.79 Å, 5 Nd at 3.20 Å
Fe ×8 at 0.1765 0.6765 0.5616; neighbours 9 Fe at 2.45–2.71 Å, 3 Nd at 2.90–3.18 Å
Fe ×8 at 0.3251 0.8251 0.9426; neighbours 6 Fe at 2.39–2.71 Å, 3 Ga at 2.51–2.62 Å, 3 Nd at 3.11–3.19 Å
Fe ×16 at 0.0682 0.2087 0.5011; neighbours 10 Fe at 2.41–3.54 Å, 1 Ga at 2.71 Å, 2 Nd at 3.05 Å
Fe ×4 at 0.0000 0.5000 0.5001; neighbours 10 Fe at 2.39–2.57 Å, 2 Ga at 2.67 Å
Fe ×8 at 0.3845 0.8845 0.5968; neighbours 7 Fe at 2.50–2.64 Å, 5 Nd at 3.10–3.28 Å
Volume 370.5 Å³ per formula unit, formation energy -3.46 eV per formula unit

---

### MgNiLa4O8
Space group Cmmm (No. 65), 28 atoms in the conventional cell
Cell: a = 5.461 Å, b = 12.516 Å, c = 5.461 Å
La ×4 at 0.0000 0.1362 0.5000; neighbours 9 O at 2.34–2.78 Å
La ×4 at 0.0000 0.3639 0.0000; neighbours 9 O at 2.34–2.78 Å
Mg ×2 at 0.5000 0.0000 0.5000; neighbours 6 O at 1.92–2.21 Å
Ni ×2 at 0.5000 0.5000 0.0000; neighbours 6 O at 1.94–2.21 Å
O ×4 at 0.0000 0.3233 0.5000; neighbours 1 Mg at 2.21 Å, 5 La at 2.34–2.78 Å
O ×8 at 0.7518 0.5000 0.7485; neighbours 1 Mg at 1.92 Å, 1 Ni at 1.94 Å, 4 La at 2.57 Å
O ×4 at 0.5000 0.3232 0.0000; neighbours 1 Ni at 2.21 Å, 5 La at 2.34–2.78 Å
Volume 186.6 Å³ per formula unit, formation energy -45.60 eV per formula unit

## Relaxed crystal structures (±0.05 eV/atom)

### Be2BO3F
Space group R-3c (No. 167), 42 atoms in the conventional cell
Cell: a = 4.427 Å, c = 24.857 Å
Be ×12 at 0.3333 0.6667 0.2295; neighbours 1 F at 1.56 Å, 3 O at 1.61 Å
B ×6 at 0.0000 0.0000 0.2500; neighbours 3 O at 1.37 Å
O ×18 at 0.6911 0.0000 0.2500; neighbours 1 B at 1.37 Å, 2 Be at 1.61 Å
F ×6 at 0.3333 0.6667 0.1667; neighbours 2 Be at 1.56 Å
Volume 70.3 Å³ per formula unit, formation energy -3.146 eV/atom

---

### Be2GdB5O11
Space group Pna2_1 (No. 33), 76 atoms in the conventional cell
Cell: a = 25.676 Å, b = 4.328 Å, c = 6.666 Å
Gd ×4 at 0.4196 0.8599 0.0496; neighbours 8 O at 2.32–2.59 Å
Be ×4 at 0.2926 0.6703 0.9100; neighbours 4 O at 1.59–1.65 Å
Be ×4 at 0.2905 0.1733 0.1335; neighbours 4 O at 1.59–1.65 Å
B ×4 at 0.3686 0.3784 0.7201; neighbours 3 O at 1.35–1.39 Å
B ×4 at 0.4421 0.0328 0.6198; neighbours 4 O at 1.46–1.47 Å
B ×4 at 0.3697 0.1511 0.3904; neighbours 3 O at 1.35–1.38 Å
B ×4 at 0.4963 0.5435 0.6397; neighbours 3 O at 1.34–1.40 Å
B ×4 at 0.2485 0.6849 0.2695; neighbours 3 O at 1.36 Å
O ×4 at 0.3486 0.3564 0.5268; neighbours 2 B at 1.38 Å
O ×4 at 0.3490 0.0935 0.2081; neighbours 1 B at 1.35 Å, 1 Be at 1.62 Å, 1 Gd at 2.33 Å
O ×4 at 0.4890 0.2275 0.6071; neighbours 2 B at 1.40–1.47 Å, 1 Gd at 2.41 Å
O ×4 at 0.4161 0.9975 0.4270; neighbours 2 B at 1.38–1.46 Å, 1 Gd at 2.59 Å
O ×4 at 0.4066 0.1640 0.7679; neighbours 2 B at 1.38–1.46 Å, 1 Gd at 2.32 Å
O ×4 at 0.5455 0.6371 0.6076; neighbours 1 B at 1.34 Å, 2 Gd at 2.36–2.39 Å
O ×4 at 0.3529 0.5834 0.8593; neighbours 1 B at 1.35 Å, 1 Be at 1.63 Å, 1 Gd at 2.44 Å
O ×4 at 0.4557 0.7292 0.7014; neighbours 2 B at 1.38–1.46 Å, 1 Gd at 2.56 Å
O ×4 at 0.2169 0.5357 0.4047; neighbours 1 B at 1.37 Å, 2 Be at 1.60–1.65 Å
O ×4 at 0.2483 0.9996 0.2685; neighbours 1 B at 1.36 Å, 2 Be at 1.59 Å
O ×4 at 0.2794 0.5347 0.1352; neighbours 1 B at 1.36 Å, 2 Be at 1.59–1.65 Å
Volume 185.2 Å³ per formula unit, formation energy -3.012 eV/atom

---

### BeB2H8
Space group I4_1cd (No. 110), 176 atoms in the conventional cell
Cell: a = 13.410 Å, c = 8.471 Å
Be ×16 at 0.8010 0.9173 0.0007; neighbours 6 H at 1.53–1.68 Å, 3 B at 1.91–1.97 Å
B ×16 at 0.8652 0.8095 0.1212; neighbours 4 H at 1.22 Å, 2 Be at 1.97 Å
B ×16 at 0.8366 0.0547 0.0094; neighbours 4 H at 1.20–1.25 Å, 1 Be at 1.91 Å
H ×16 at 0.9183 0.8227 0.2360; neighbours 1 B at 1.22 Å, 1 Be at 1.66 Å
H ×16 at 0.8535 0.7225 0.0846; neighbours 1 B at 1.22 Å, 1 Be at 1.68 Å
H ×16 at 0.7832 0.8423 0.1542; neighbours 1 B at 1.22 Å, 1 Be at 1.66 Å
H ×16 at 0.9060 0.8506 0.0106; neighbours 1 B at 1.22 Å, 1 Be at 1.67 Å
H ×16 at 0.0863 0.0852 0.5614; neighbours 1 B at 1.20 Å
H ×16 at 0.2231 0.1135 0.4607; neighbours 1 B at 1.20 Å
H ×16 at 0.2049 0.0051 0.6161; neighbours 1 B at 1.25 Å, 1 Be at 1.53 Å
H ×16 at 0.1433 0.9950 0.4000; neighbours 1 B at 1.25 Å, 1 Be at 1.54 Å
Volume 95.2 Å³ per formula unit, formation energy -0.125 eV/atom

## Relaxed crystal structures (±5 kJ/mol per atom)

LiBeB
Space group P2_1/m (No. 11), 6 atoms in the conventional cell
Cell: a = 3.699 Å, b = 2.992 Å, c = 5.610 Å, β = 98.72 °
Li ×2 at 0.2253 0.2500 0.8433
Be ×2 at 0.3515 0.2500 0.3853
B ×2 at 0.8820 0.2500 0.4724
Volume 30.7 Å³ per formula unit, formation energy -34 kJ/mol

---

Na6ScTa3Si6O24
Space group P1 (No. 1), 40 atoms in the conventional cell
Cell: a = 8.917 Å, b = 8.941 Å, c = 8.948 Å, α = 90.61 °, β = 119.86 °, γ = 119.35 °
Na ×1 at 0.9960 0.9994 0.4911
Na ×1 at 0.9959 0.4865 0.9914
Na ×1 at 0.1691 0.7874 0.7532
Na ×1 at 0.8597 0.2346 0.2383
Na ×1 at 0.4904 0.2329 0.6185
Na ×1 at 0.5212 0.7668 0.4112
Sc ×1 at 0.7123 0.0641 0.8551
Ta ×1 at 0.7030 0.5614 0.3495
Ta ×1 at 0.2875 0.9339 0.1442
Ta ×1 at 0.2970 0.4370 0.6526
Si ×1 at 0.7864 0.7397 0.7514
Si ×1 at 0.2172 0.2632 0.2537
Si ×1 at 0.5130 0.7620 0.0517
Si ×1 at 0.2100 0.7538 0.4600
Si ×1 at 0.4862 0.2443 0.9517
Si ×1 at 0.7887 0.2437 0.5358
O ×1 at 0.9916 0.7165 0.4133
O ×1 at 0.3228 0.7522 0.0491
O ×1 at 0.9938 0.2701 0.5591
O ×1 at 0.6712 0.2589 0.9511
O ×1 at 0.5770 0.5465 0.7060
O ×1 at 0.7435 0.8926 0.7464
O ×1 at 0.4358 0.4544 0.3196
O ×1 at 0.2532 0.1021 0.2312
O ×1 at 0.6556 0.7439 0.2446
O ×1 at 0.2205 0.7700 0.2844
O ×1 at 0.3229 0.2484 0.7594
O ×1 at 0.7848 0.2418 0.7106
O ×1 at 0.3886 0.5882 0.8706
O ×1 at 0.3916 0.9321 0.6379
O ×1 at 0.5851 0.4129 0.1194
O ×1 at 0.5864 0.0596 0.3552
O ×1 at 0.6534 0.9449 0.0318
O ×1 at 0.2235 0.5800 0.5026
O ×1 at 0.3533 0.0599 0.9865
O ×1 at 0.7758 0.4106 0.4752
O ×1 at 0.8286 0.7305 0.5938
O ×1 at 0.9908 0.7701 0.9378
O ×1 at 0.1938 0.2561 0.4239
O ×1 at 0.0226 0.2470 0.0812
Volume 507.8 Å³ per formula unit, formation energy -11604 kJ/mol

---

Fe8H10O17
Space group P1 (No. 1), 70 atoms in the conventional cell
Cell: a = 6.009 Å, b = 10.130 Å, c = 10.487 Å, α = 93.00 °, β = 90.15 °, γ = 90.51 °
Fe: neighbours 5 to 6 O at 1.84–2.37 Å
H: neighbours 1 O at 0.96–1.01 Å
O: neighbours 0 to 2 H at 0.96–1.01 Å, 0 to 4 Fe at 1.84–2.37 Å
Volume 318.7 Å³ per formula unit, formation energy -4750 kJ/mol

---

Zr9Mo4Co
Space group P6_3/mmc (No. 194), 28 atoms in the conventional cell
Cell: a = 8.746 Å, c = 8.415 Å
Zr ×6 at 0.0837 0.5419 0.7500
Zr ×12 at 0.4019 0.2010 0.5578
Co ×2 at 0.6667 0.3333 0.7500
Mo ×2 at 0.0000 0.0000 0.5000
Mo ×6 at 0.7791 0.8895 0.7500
Volume 278.7 Å³ per formula unit, formation energy -148 kJ/mol
Same arrangement of atoms: Hf9Re4As, Hf9Re4Ni, Zr9W4B, Hf9Re4Ge

---

Os3O
Space group Fm-3m (No. 225), 16 atoms in the conventional cell
Cell: a = 5.904 Å
Os ×8 at 0.7500 0.2500 0.2500
Os ×4 at 0.5000 0.0000 0.0000
O ×4 at 0.0000 0.0000 0.0000
Volume 51.5 Å³ per formula unit, formation energy 361 kJ/mol
Same arrangement of atoms: Tl3Si, CdTl3, LiHg3

---

NiN
Space group F-43m (No. 216), 8 atoms in the conventional cell
Cell: a = 4.314 Å
Ni ×4 at 0.5000 0.5000 0.0000
N ×4 at 0.2500 0.2500 0.2500
Volume 20.1 Å³ per formula unit, formation energy 106 kJ/mol
Same arrangement of atoms: GeC, VN, MnTe, CuN

---

LiTiP2O7
Space group P1 (No. 1), 11 atoms in the conventional cell
Cell: a = 4.522 Å, b = 5.187 Å, c = 5.313 Å, α = 102.59 °, β = 98.40 °, γ = 98.74 °
Li ×1 at 0.9607 0.7764 0.2822
Ti ×1 at 0.0048 0.1256 0.8742
P ×1 at 0.4156 0.6645 0.7410
P ×1 at 0.5928 0.2506 0.3294
O ×1 at 0.7082 0.8193 0.9256
O ×1 at 0.1983 0.8362 0.6523
O ×1 at 0.2635 0.4502 0.8562
O ×1 at 0.5193 0.5294 0.4799
O ×1 at 0.7533 0.1160 0.5191
O ×1 at 0.7961 0.3506 0.1538
O ×1 at 0.2874 0.0759 0.1913
Volume 118.1 Å³ per formula unit, formation energy -2922 kJ/mol

---

C2SO4F4
Space group P2_1/c (No. 14), 44 atoms in the conventional cell
Cell: a = 10.826 Å, b = 6.363 Å, c = 8.692 Å, β = 104.76 °
C ×4 at 0.8394 0.6263 0.2593
C ×4 at 0.4331 0.7249 0.3413
S ×4 at 0.2268 0.6136 0.6736
O ×4 at 0.2724 0.9380 0.0396
O ×4 at 0.6543 0.3795 0.1689
O ×4 at 0.4327 0.9107 0.7486
O ×4 at 0.8569 0.2829 0.8246
F ×4 at 0.9461 0.8303 0.8678
F ×4 at 0.5197 0.7479 0.9746
F ×4 at 0.8638 0.9070 0.6207
F ×4 at 0.7575 0.7812 0.2491
Volume 144.7 Å³ per formula unit, formation energy -1528 kJ/mol

## Relaxed crystal structure (±0.05 eV per atom)

### Sr3Be2HB5O13
Space group Cm (No. 8), 48 atoms in the conventional cell
Cell: a = 8.339 Å, b = 10.263 Å, c = 6.474 Å, β = 111.61 °
Sr ×4 at 0.3044 0.7115 0.0202; neighbours 9 O at 2.47–2.93 Å
Sr ×2 at 0.0085 0.0000 0.5951; neighbours 9 O at 2.49–2.76 Å
Be ×4 at 0.5680 0.1393 0.4305; neighbours 4 O at 1.56–1.71 Å
B ×2 at 0.5592 0.0000 0.0871; neighbours 3 O at 1.35–1.41 Å
B ×4 at 0.3360 0.7662 0.5685; neighbours 3 O at 1.35–1.40 Å
B ×2 at 0.0482 0.0000 0.0565; neighbours 3 O at 1.38 Å
B ×2 at 0.4198 0.0000 0.6831; neighbours 4 O at 1.43–1.54 Å
H ×2 at 0.3686 0.0000 0.3525; neighbours 1 O at 0.97 Å
O ×4 at 0.5875 0.3835 0.9791; neighbours 1 B at 1.38 Å, 3 Sr at 2.47–2.66 Å
O ×2 at 0.9499 0.0000 0.1895; neighbours 1 B at 1.39 Å, 3 Sr at 2.49–2.53 Å
O ×2 at 0.4754 0.0000 0.4817; neighbours 1 H at 0.97 Å, 1 B at 1.54 Å, 2 Be at 1.71 Å
O ×2 at 0.5744 0.0000 0.8764; neighbours 2 B at 1.41 Å, 2 Sr at 2.82 Å
O ×4 at 0.7534 0.1595 0.6075; neighbours 1 B at 1.37 Å, 1 Be at 1.56 Å, 2 Sr at 2.60–2.71 Å
O ×4 at 0.5570 0.8827 0.1816; neighbours 1 B at 1.35 Å, 1 Be at 1.60 Å, 2 Sr at 2.64–2.80 Å
O ×4 at 0.3142 0.8841 0.6639; neighbours 2 B at 1.40–1.46 Å, 2 Sr at 2.70–2.93 Å
O ×4 at 0.4359 0.2464 0.4461; neighbours 1 B at 1.35 Å, 1 Be at 1.59 Å, 2 Sr at 2.60–2.76 Å
Volume 257.6 Å³ per formula unit, formation energy -70.61 eV per formula unit

## Relaxed crystal structures

Be2HBO4
Space group Pbca (No. 61), 64 atoms in the conventional cell
Cell: a = 4.415 Å, b = 9.715 Å, c = 12.099 Å
Be ×8 at 0.7772 0.7360 0.5680
Be ×8 at 0.2596 0.5009 0.8111
B ×8 at 0.7730 0.6050 0.8936
H ×8 at 0.4606 0.8128 0.7762
O ×8 at 0.1182 0.5363 0.6876
O ×8 at 0.0824 0.9008 0.3979
O ×8 at 0.1168 0.6865 0.5339
O ×8 at 0.2947 0.6628 0.3251
Volume 64.9 Å³ per formula unit, formation energy -21.45 eV per formula unit

BeIr2B
Space group Pm (No. 6), 4 atoms in the conventional cell
Cell: a = 2.823 Å, b = 3.668 Å, c = 4.164 Å, β = 104.65 °
Be ×1 at 0.2977 0.5000 0.9504
B ×1 at 0.4755 0.0000 0.2903
Ir ×1 at 0.9302 0.5000 0.3956
Ir ×1 at 0.7966 0.0000 0.8637
Volume 41.7 Å³ per formula unit, formation energy -1.10 eV per formula unit

BeSc2Ir5B2
Space group P4/mbm (No. 127), 20 atoms in the conventional cell
Cell: a = 9.212 Å, c = 2.954 Å
Sc ×4 at 0.1763 0.6763 0.0000
Be ×2 at 0.5000 0.5000 0.0000
B ×4 at 0.6283 0.1283 0.0000
Ir ×8 at 0.7087 0.5675 0.5000
Ir ×2 at 0.0000 0.5000 0.5000
Volume 125.3 Å³ per formula unit, formation energy -8.07 eV per formula unit

KBe2B3O7
Space group Pmn2_1 (No. 31), 52 atoms in the conventional cell
Cell: a = 7.607 Å, b = 17.337 Å, c = 4.357 Å
K ×2 at 0.0000 0.8651 0.0754
K ×2 at 0.5000 0.6459 0.1940
Be ×4 at 0.3108 0.9580 0.5876
Be ×4 at 0.1756 0.5368 0.8010
B ×2 at 0.5000 0.9790 0.0840
B ×2 at 0.0000 0.5094 0.2920
B ×4 at 0.3396 0.8137 0.5323
B ×4 at 0.1654 0.6930 0.6988
O ×2 at 0.5000 0.9726 0.7699
O ×4 at 0.3421 0.9853 0.2346
O ×2 at 0.0000 0.5064 0.9790
O ×4 at 0.1559 0.5088 0.4467
O ×4 at 0.2342 0.8720 0.6066
O ×2 at 0.5000 0.8284 0.3882
O ×4 at 0.3056 0.7367 0.5875
O ×2 at 0.0000 0.7258 0.6595
O ×4 at 0.2041 0.6262 0.8272
Volume 143.7 Å³ per formula unit, formation energy -36.74 eV per formula unit

## Reactions of solids, 0 K

3 BeBr2 + Gd2Se3 = 3 BeSe + 2 GdBr3
Formation energies (kJ/mol): BeBr2 −354.3; Gd2Se3 −1044.3; BeSe −203.2; GdBr3 −810.7.
ΔE = 3×(−203.2) + 2×(−810.7) − 3×(−354.3) − 1×(−1044.3) ≈ −124 ± 40 kJ/mol

3 Na2Te + 2 YI3 = 6 NaI + Y2Te3
Formation energies (kJ/mol): Na2Te −321.5; YI3 −631.4; NaI −289.9; Y2Te3 −811.8.
ΔE = 6×(−289.9) + 1×(−811.8) − 3×(−321.5) − 2×(−631.4) ≈ −324 ± 50 kJ/mol

2 Ag3N + 3 MgCl2 = 6 AgCl + Mg3N2
Formation energies (kJ/mol): Ag3N 318.7; MgCl2 −643.6; AgCl −127.5; Mg3N2 −437.5.
ΔE = 6×(−127.5) + 1×(−437.5) − 2×(318.7) − 3×(−643.6) ≈ 91 ± 60 kJ/mol

K2Te + 2 AgI = 2 KI + Ag2Te
Formation energies (kJ/mol): K2Te −343.18; AgI −62.28; KI −328.73; Ag2Te −32.95.
ΔE = 2×(−328.73) + 1×(−32.95) − 1×(−343.18) − 2×(−62.28) ≈ −223 ± 20 kJ/mol